Polymorphs of Rb12LiCl4O4 (calculated, ±3 kcal/mol)

a) P1, 645.7 Å³ per formula unit, relative energy 0.0 kcal/mol
   Rb: 1 to 2 O at 2.60–2.99 Å, 2 to 3 Cl at 3.08–4.07 Å
   Li: 2 O at 1.81–1.85 Å, 1 Cl at 2.63 Å
   Cl: 7 to 8 Rb at 3.08–4.07 Å, 0 to 1 Li at 2.63 Å
   O: 0 to 1 Li at 1.81–1.85 Å, 4 to 6 Rb at 2.60–2.99 Å
b) P1, 643.3 Å³ per formula unit, relative energy 15.6 kcal/mol
   Rb: 2 O at 2.68–3.44 Å, 1 to 4 Cl at 3.15–4.05 Å
   Li: 1 O at 1.76 Å, 2 Cl at 2.36–2.48 Å
   Cl: 0 to 1 Li at 2.36–2.48 Å, 6 to 9 Rb at 3.15–4.05 Å
   O: 6 Rb at 2.68–3.44 Å, 0 to 1 Li at 1.76 Å
c) P1, 655.3 Å³ per formula unit, relative energy 9.2 kcal/mol
   Rb: 1 to 2 O at 2.58–3.09 Å, 1 to 4 Cl at 3.23–4.05 Å
   Li: 1 O at 1.73 Å, 2 Cl at 2.36–2.40 Å
   Cl: 0 to 1 Li at 2.36–2.40 Å, 6 to 8 Rb at 3.23–4.05 Å
   O: 5 to 6 Rb at 2.58–3.09 Å, 0 to 1 Li at 1.73 Å


Polymorphs of Rb2AlH4N2 (±1.4 kcal/mol)

a) P1, 192.5 Å³ per formula unit, energy above the lowest 139.1 kcal/mol; a = 4.230 Å, b = 13.496 Å, c = 13.521 Å, α = 86.2 °, β = 89.7 °, γ = 90.0 °
   Rb: 2 to 3 N at 2.99–3.67 Å, 1 to 2 H at 2.92–3.11 Å, 4 Al at 3.75–4.24 Å
   Al: 8 Rb at 3.75–4.24 Å
   H: 0 to 2 Rb at 2.92–3.11 Å, 0 to 1 N at 1.04 Å
   N: 1 H at 1.04 Å, 2 N at 1.48 Å, 2 to 3 Rb at 2.99–3.67 Å
b) P1, 152.9 Å³ per formula unit, energy above the lowest 0.0 kcal/mol; a = 8.054 Å, b = 8.960 Å, c = 9.250 Å, α = 85.8 °, β = 85.9 °, γ = 66.9 °
   Rb: 4 to 6 N at 2.86–3.81 Å
   Al: 1 N at 1.92–1.95 Å
   H: 1 N at 1.02 Å
   N: 2 H at 1.02 Å, 4 to 5 Rb at 2.86–3.81 Å, 0 to 1 Al at 1.92–1.95 Å


Polymorphs of Rb2Be2O3 (±5 kJ/mol)

1) P2_1/c, 122.8 Å³ per formula unit, relative energy 24.8 kJ/mol; a = 4.931 Å, b = 8.551 Å, c = 6.443 Å, β = 115.3 °
   Rb (0.723, 0.347, 0.430): 7 O at 2.82–3.69 Å
   Be (0.803, 0.508, 0.003): 3 O at 1.49–1.57 Å
   O (0.500, 0.500, 0.000): 2 Be at 1.49 Å, 4 Rb at 2.82–3.26 Å
   O (0.894, 0.947, 0.306): 2 Be at 1.57 Å, 5 Rb at 2.82–3.69 Å
2) P4_132, 100.1 Å³ per formula unit, relative energy 9.3 kJ/mol; a = 7.369 Å
   Rb (0.002, 0.502, 0.998): 9 O at 2.91–3.21 Å
   Be (0.972, 0.528, 0.472): 3 O at 1.55 Å
   O (0.610, 0.375, 0.140): 2 Be at 1.55 Å, 6 Rb at 2.91–3.21 Å
3) P4_332, 100.1 Å³ per formula unit, relative energy 9.3 kJ/mol; a = 7.369 Å
   Rb (0.752, 0.252, 0.248): 9 O at 2.91–3.21 Å
   Be (0.778, 0.222, 0.722): 3 O at 1.55 Å
   O (0.625, 0.860, 0.390): 2 Be at 1.55 Å, 6 Rb at 2.91–3.21 Å
4) Pnma, 107.6 Å³ per formula unit, relative energy 0.0 kJ/mol; a = 10.521 Å, b = 5.329 Å, c = 7.678 Å
   Rb (0.589, 0.750, 0.374): 9 O at 2.82–3.69 Å
   Rb (0.610, 0.250, 0.017): 7 O at 2.78–3.12 Å
   Be (0.664, 0.750, 0.785): 3 O at 1.54 Å
   Be (0.706, 0.250, 0.615): 3 O at 1.54 Å
   O (0.682, 0.750, 0.985): 2 Be at 1.54 Å, 6 Rb at 2.78–3.69 Å
   O (0.652, 0.499, 0.686): 2 Be at 1.54 Å, 5 Rb at 2.82–3.36 Å


Polymorphs of Rb2CO3 (±4 kJ/mol)

1) Pnma, 103.8 Å³ per formula unit, energy above the lowest 2.6 kJ/mol
   Rb: 9 O at 2.96–3.32 Å
   Rb: 6 O at 2.73–2.88 Å
   C: 3 O at 1.29 Å
   O: 1 C at 1.29 Å, 5 Rb at 2.73–3.32 Å
   O: 1 C at 1.29 Å, 5 Rb at 2.76–3.10 Å
2) P2_1/c, 104.2 Å³ per formula unit, energy above the lowest 0.0 kJ/mol
   Rb: 6 O at 2.75–2.97 Å
   Rb: 9 O at 2.94–3.46 Å
   C: 3 O at 1.29 Å
   O: 1 C at 1.29 Å, 5 Rb at 2.80–3.10 Å
   O: 1 C at 1.29 Å, 5 Rb at 2.75–3.46 Å
   O: 1 C at 1.29 Å, 5 Rb at 2.78–3.05 Å


Polymorphs of Rb2CaNd2W4O16 (±16 kJ/mol)

a) P1, 352.9 Å³ per formula unit, relative energy 0.0 kJ/mol; a = 6.294 Å, b = 7.498 Å, c = 7.925 Å, α = 83.3 °, β = 73.7 °, γ = 80.3 °
   Rb: 10 to 12 O at 2.68–3.75 Å
   Ca: 7 O at 2.21–2.72 Å
   Nd: 7 O at 2.27–2.54 Å
   W: 6 O at 1.82–2.11 Å
   O: 1 to 2 W at 1.82–2.11 Å, 0 to 3 Rb at 2.68–3.75 Å, 0 to 2 Nd at 2.27–2.54 Å, 0 to 1 Ca at 2.21–2.72 Å

b) Imm2, 351.6 Å³ per formula unit, relative energy 18.5 kJ/mol; a = 7.497 Å, b = 8.481 Å, c = 11.058 Å
   Rb: 10 O at 2.73–3.14 Å
   Ca: 4 O at 2.23–2.27 Å
   Nd: 6 O at 2.30–2.41 Å
   W: 6 O at 1.82–2.10 Å
   O: 1 to 2 W at 1.82–2.10 Å, 0 to 1 Ca at 2.23–2.27 Å, 0 to 1 Nd at 2.30–2.41 Å, 0 to 2 Rb at 2.73–3.14 Å


Polymorphs of Rb2CoCl4 (±5 kJ/mol)

a) Pna2_1, 206.2 Å³ per formula unit, relative energy 0.0 kJ/mol
   Rb: 9 Cl at 3.25–3.79 Å
   Rb: 9 Cl at 3.25–4.20 Å
   Co: 4 Cl at 2.25–2.27 Å
   Cl: 1 Co at 2.27 Å, 5 Rb at 3.25–3.60 Å
   Cl: 1 Co at 2.26 Å, 4 Rb at 3.29–3.45 Å
   Cl: 1 Co at 2.26 Å, 4 Rb at 3.25–3.79 Å
   Cl: 1 Co at 2.25 Å, 5 Rb at 3.30–4.20 Å
b) Pnma, 206.0 Å³ per formula unit, relative energy 0.0 kJ/mol
   Rb: 8 Cl at 3.25–3.61 Å
   Rb: 9 Cl at 3.25–3.74 Å
   Co: 4 Cl at 2.26–2.27 Å
   Cl: 1 Co at 2.26 Å, 4 Rb at 3.30–3.45 Å
   Cl: 1 Co at 2.27 Å, 5 Rb at 3.25–3.61 Å
   Cl: 1 Co at 2.26 Å, 4 Rb at 3.25–3.74 Å